Solid-state reactions, energies at 0 K (computed)

2 BaI2 + ZrSe2 → 2 BaSe + ZrI4   2.47 ± 0.3 eV
2 RbBr + BaSe → Rb2Se + BaBr2   1.35 ± 0.18 eV
4 GaCl3 + 3 ZrI4 → 4 GaI3 + 3 ZrCl4   -2.91 ± 0.2 eV
Al2S3 + Gd2O3 → Al2O3 + Gd2S3   -3.76 ± 0.2 eV
2 RbI + ZnS → Rb2S + ZnI2   3.12 ± 0.14 eV
3 ZrO2 + Hf3N4 → Zr3N4 + 3 HfO2   -0.14 ± 0.5 eV
2 CaO + ZrF4 → 2 CaF2 + ZrO2   -3.89 ± 0.15 eV
2 NaCl + CdO → Na2O + CdCl2   2.84 ± 0.1 eV
Ag3N + YI3 → 3 AgI + YN   -2.55 ± 0.3 eV
ZrSe2 + HfI4 → ZrI4 + HfSe2   -0.07 ± 0.2 eV

Na3N + LaF3 -> 3 NaF + LaN   -3.68 ± 0.3 eV
3 SrS + 2 YN -> Sr3N2 + Y2S3   7.48 ± 0.3 eV
Ga2O3 + 2 LuBr3 -> 2 GaBr3 + Lu2O3   -0.30 ± 0.2 eV
Ga2S3 + 2 NdBr3 -> 2 GaBr3 + Nd2S3   1.94 ± 0.3 eV
3 AgF + NdI3 -> 3 AgI + NdF3   -7.05 ± 0.07 eV
3 SrS + 2 GaCl3 -> 3 SrCl2 + Ga2S3   -4.64 ± 0.3 eV
Y2Te3 + 2 GdN -> 2 YN + Gd2Te3   -0.50 ± 0.3 eV
MgCl2 + CdS -> MgS + CdCl2   0.69 ± 0.11 eV
BeTe + CaF2 -> BeF2 + CaTe   -0.62 ± 0.15 eV
3 SrS + 2 ScF3 -> 3 SrF2 + Sc2S3   -0.21 ± 0.3 eV

3 K2S + Al2Te3 → 3 K2Te + Al2S3
Formation energies (eV): K2S -3.7610; Al2Te3 -2.8272; K2Te -3.5568; Al2S3 -6.6146.
ΔE = 3×(-3.5568) + 1×(-6.6146) − 3×(-3.7610) − 1×(-2.8272) ≈ -3.17 ± 0.4 eV

4 AlN + 3 HfCl4 → 4 AlCl3 + Hf3N4
Formation energies (eV): AlN -3.26; HfCl4 -10.40; AlCl3 -7.37; Hf3N4 -12.34.
ΔE = 4×(-7.37) + 1×(-12.34) − 4×(-3.26) − 3×(-10.40) = 2.42 ± 0.8 eV

Zn3N2 + Al2S3 → 3 ZnS + 2 AlN
Formation energies (eV): Zn3N2 -0.2394; Al2S3 -6.6146; ZnS -2.0930; AlN -3.2602.
ΔE = 3×(-2.0930) + 2×(-3.2602) − 1×(-0.2394) − 1×(-6.6146) ≈ -5.95 ± 0.3 eV

Li2Se + ZnS → Li2S + ZnSe
Formation energies (eV): Li2Se -4.36; ZnS -2.09; Li2S -4.63; ZnSe -1.85.
ΔE = 1×(-4.63) + 1×(-1.85) − 1×(-4.36) − 1×(-2.09) = -0.03 ± 0.15 eV

6 RbCl + Nd2S3 → 3 Rb2S + 2 NdCl3
Formation energies (eV): RbCl -4.52; Nd2S3 -12.11; Rb2S -3.64; NdCl3 -10.75.
ΔE = 3×(-3.64) + 2×(-10.75) − 6×(-4.52) − 1×(-12.11) = 6.81 ± 0.4 eV

3 NaCl + GdN → Na3N + GdCl3
Formation energies (eV): NaCl -4.278; GdN -3.496; Na3N 0.818; GdCl3 -10.527.
ΔE = 1×(0.818) + 1×(-10.527) − 3×(-4.278) − 1×(-3.496) ≈ 6.62 ± 0.3 eV

2 Lu2Te3 + 3 HfBr4 = 4 LuBr3 + 3 HfTe2   -285 ± 70 kJ/mol
3 MgF2 + 2 NdCl3 = 3 MgCl2 + 2 NdF3   128 ± 12 kJ/mol
3 Rb2O + Lu2S3 = 3 Rb2S + Lu2O3   -870 ± 30 kJ/mol
3 CdCl2 + 2 GdBr3 = 3 CdBr2 + 2 GdCl3   -143 ± 12 kJ/mol
2 CdF2 + HfTe2 = 2 CdTe + HfF4   -449 ± 30 kJ/mol
2 Ag3N + La2Se3 = 3 Ag2Se + 2 LaN   -195 ± 40 kJ/mol
3 RbF + AlCl3 = 3 RbCl + AlF3   -440 ± 7 kJ/mol
3 Ag2S + 2 AlF3 = 6 AgF + Al2S3   1257 ± 40 kJ/mol